## Crystal structure (computed, from a machine-learned potential, ±0.04 eV per atom)

CsV3UO11
Space group P2_1/c (No. 14), 64 atoms in the conventional cell
Cell: a = 12.104 Å, b = 6.808 Å, c = 11.876 Å, β = 108.45 °
Cs ×4 at 0.9434 0.7298 0.6189; neighbours 13 O at 2.98–3.92 Å
U ×4 at 0.6818 0.4982 0.3084; neighbours 8 O at 1.78–2.46 Å
V ×4 at 0.7302 0.2511 0.5744; neighbours 6 O at 1.61–2.64 Å
V ×4 at 0.2725 0.4959 0.1767; neighbours 5 O at 1.61–1.85 Å
V ×4 at 0.6381 0.7514 0.5450; neighbours 5 O at 1.59–1.86 Å
O ×4 at 0.5270 0.0027 0.7575; neighbours 1 U at 1.78 Å
O ×4 at 0.3077 0.8080 0.7901; neighbours 2 V at 1.85 Å, 1 U at 2.41 Å
O ×4 at 0.1609 0.0073 0.1392; neighbours 1 U at 1.81 Å, 3 Cs at 3.03–3.92 Å
O ×4 at 0.1326 0.0185 0.6332; neighbours 1 V at 1.61 Å, 3 Cs at 2.98–3.65 Å
O ×4 at 0.5001 0.2564 0.0007; neighbours 2 V at 1.59–2.64 Å
O ×4 at 0.1296 0.7433 0.3794; neighbours 1 V at 1.61 Å, 3 Cs at 3.20–3.70 Å
O ×4 at 0.6941 0.1914 0.4147; neighbours 2 V at 1.84 Å, 1 U at 2.42 Å
O ×4 at 0.6816 0.8087 0.2048; neighbours 2 V at 1.85 Å, 1 U at 2.45 Å, 1 Cs at 3.63 Å
O ×4 at 0.3058 0.4962 0.8947; neighbours 2 V at 1.85 Å, 1 U at 2.46 Å, 1 Cs at 3.48 Å
O ×4 at 0.3113 0.0029 0.9821; neighbours 2 V at 1.85 Å, 1 U at 2.46 Å, 1 Cs at 3.31 Å
O ×4 at 0.6859 0.6922 0.9141; neighbours 2 V at 1.84–1.86 Å, 1 U at 2.45 Å, 1 Cs at 3.33 Å
Volume 232.1 Å³ per formula unit, formation energy -42.30 eV per formula unit